Polymorphs of ZrMn6Ga2Sn4 (computed, ±7 meV/atom)

a) P6/mmm, 214.7 Å³ per formula unit, energy above the lowest 0 meV/atom
   Zr: 8 Sn at 2.93–3.08 Å, 12 Mn at 3.47 Å
   Mn: 2 Ga at 2.63 Å, 4 Mn at 2.67 Å, 4 Sn at 2.71–2.76 Å, 2 Zr at 3.47 Å
   Ga: 6 Mn at 2.63 Å
   Sn: 6 Mn at 2.76 Å, 1 Sn at 2.86 Å, 1 Zr at 2.93 Å
   Sn: 6 Mn at 2.71 Å, 3 Sn at 3.08 Å, 3 Zr at 3.08 Å

b) P6/mmm, 217.1 Å³ per formula unit, energy above the lowest 45 meV/atom
   Zr: 2 Ga at 2.76 Å, 6 Sn at 3.05 Å, 12 Mn at 3.46 Å
   Mn: 4 Mn at 2.64 Å, 2 Ga at 2.70 Å, 4 Sn at 2.70–2.72 Å, 2 Zr at 3.46 Å
   Ga: 6 Mn at 2.70 Å, 1 Zr at 2.76 Å
   Sn: 6 Mn at 2.72 Å, 3 Sn at 3.05 Å
   Sn: 6 Mn at 2.70 Å, 3 Sn at 3.05 Å, 3 Zr at 3.05 Å


Polymorphs of ZrCuGa (±0.5 kcal/mol)

1) P6_3mc, 49.3 Å³ per formula unit, energy above the lowest 0.0 kcal/mol; a = 4.177 Å, c = 6.522 Å
   Zr (0.000, 0.000, 0.010): 6 Cu at 2.74–3.11 Å, 6 Ga at 2.83–3.00 Å, 8 Zr at 3.26–4.18 Å
   Ga (0.667, 0.333, 0.282): 4 Cu at 2.46–2.78 Å, 6 Zr at 2.83–3.00 Å
   Cu (0.667, 0.333, 0.708): 4 Ga at 2.46–2.78 Å, 6 Zr at 2.74–3.11 Å
2) P-3m1, 49.9 Å³ per formula unit, energy above the lowest 12.4 kcal/mol; a = 4.198 Å, c = 6.531 Å
   Zr (0.000, 0.000, 0.231): 6 Cu at 2.77–2.95 Å, 6 Ga at 2.85–3.16 Å, 8 Zr at 3.01–4.20 Å
   Ga (0.667, 0.333, 0.541): 3 Ga at 2.48 Å, 1 Cu at 2.82 Å, 6 Zr at 2.85–3.16 Å
   Cu (0.333, 0.667, 0.027): 3 Cu at 2.45 Å, 6 Zr at 2.77–2.95 Å, 1 Ga at 2.82 Å


Polymorphs of Mg14ZrGa (±10 kJ/mol)

A) P-6m2, 351.6 Å³ per formula unit, relative energy 20.1 kJ/mol; a = 6.342 Å, c = 10.092 Å
   Mg: 10 to 12 Mg at 3.07–3.28 Å, 0 to 2 Zr at 3.11–3.17 Å, 0 to 2 Ga at 3.06–3.17 Å
   Zr: 12 Mg at 3.11–3.17 Å
   Ga: 12 Mg at 3.06–3.17 Å
B) Amm2, 349.4 Å³ per formula unit, relative energy 0.0 kJ/mol; a = 10.189 Å, b = 6.183 Å, c = 11.093 Å
   Mg: 8 to 12 Mg at 3.04–3.22 Å, 0 to 2 Ga at 3.04–3.25 Å, 0 to 2 Zr at 3.09–3.20 Å
   Zr: 10 Mg at 3.09–3.20 Å, 2 Ga at 3.09 Å
   Ga: 10 Mg at 3.04–3.25 Å, 2 Zr at 3.09 Å


Polymorphs of Na3GaZrSiP2O12 (±13 kJ/mol)

a) Cc, 251.9 Å³ per formula unit, energy above the lowest 0.0 kJ/mol; a = 15.500 Å, b = 8.766 Å, c = 9.170 Å, β = 126.0 °
   Na: 6 to 8 O at 2.29–3.01 Å
   Zr: 6 O at 2.01–2.15 Å
   Ga: 5 O at 1.80–2.08 Å
   Si: 4 O at 1.61 Å
   P: 4 O at 1.51–1.56 Å
   O: 0 to 1 Si at 1.61 Å, 0 to 1 Ga at 1.80–2.08 Å, 1 to 3 Na at 2.29–3.01 Å, 0 to 1 P at 1.51–1.56 Å, 0 to 1 Zr at 2.01–2.15 Å

b) Cc, 246.8 Å³ per formula unit, energy above the lowest 13.9 kJ/mol; a = 15.357 Å, b = 8.849 Å, c = 21.796 Å, β = 90.1 °
   Na: 6 to 8 O at 2.28–3.05 Å
   Zr: 6 O at 1.97–2.17 Å
   Ga: 6 O at 1.89–2.21 Å
   Si: 4 O at 1.61–1.66 Å
   P: 4 O at 1.51–1.56 Å
   O: 0 to 1 P at 1.51–1.56 Å, 0 to 1 Ga at 1.89–2.21 Å, 0 to 3 Na at 2.28–3.05 Å, 0 to 1 Si at 1.61–1.66 Å, 0 to 1 Zr at 1.97–2.17 Å


ZrJGe (Pnma), J = Co, Rh and Ir (±0.05 eV per atom)

{"compound": "ZrCoGe", "a (Å)": "6.519", "b (Å)": "3.918", "c (Å)": "7.232", "J–Ge distance (Å)": "2.39", "formation energy from the elements (eV per formula unit)": "-2.42"}
{"compound": "ZrRhGe", "a (Å)": "6.582", "b (Å)": "3.977", "c (Å)": "7.526", "J–Ge distance (Å)": "2.48", "formation energy from the elements (eV per formula unit)": "-3.09"}
{"compound": "ZrIrGe", "a (Å)": "6.559", "b (Å)": "4.017", "c (Å)": "7.511", "J–Ge distance (Å)": "2.49", "formation energy from the elements (eV per formula unit)": "-2.92"}


Polymorphs of Na3ZrSi2GePO12 (±13 kJ/mol)

a) P1, 246.0 Å³ per formula unit, relative energy 1.1 kJ/mol; a = 8.818 Å, b = 8.987 Å, c = 12.422 Å, α = 88.4 °, β = 90.0 °, γ = 90.0 °
   Na: 5 to 8 O at 2.21–3.05 Å
   Zr: 6 O at 1.94–2.24 Å
   Si: 4 O at 1.59–1.67 Å
   Ge: 5 to 6 O at 1.79–2.00 Å
   P: 4 O at 1.50–1.56 Å
   O: 0 to 1 Si at 1.59–1.67 Å, 0 to 1 Ge at 1.79–2.00 Å, 0 to 3 Na at 2.21–3.05 Å, 0 to 1 Zr at 1.94–2.24 Å, 0 to 1 P at 1.50–1.56 Å

b) P1, 242.2 Å³ per formula unit, relative energy 0.0 kJ/mol; a = 8.759 Å, b = 8.782 Å, c = 21.792 Å, α = 89.7 °, β = 89.6 °, γ = 60.1 °
   Na: 6 to 8 O at 2.25–3.03 Å
   Zr: 6 O at 1.95–2.22 Å
   Si: 4 O at 1.60–1.67 Å
   Ge: 6 O at 1.79–2.12 Å
   P: 4 O at 1.52–1.55 Å
   O: 0 to 1 P at 1.52–1.55 Å, 0 to 1 Zr at 1.95–2.22 Å, 0 to 3 Na at 2.25–3.03 Å, 0 to 1 Si at 1.60–1.67 Å, 0 to 1 Ge at 1.79–2.12 Å


Polymorphs of Li2MgZr2H4O4F12 (±7 meV/atom)

1) P-1, 286.0 Å³ per formula unit, relative energy 0 meV/atom
   Li: 4 F at 1.86–2.02 Å, 1 O at 2.10 Å
   Mg: 4 F at 1.95 Å, 2 O at 2.10 Å
   Zr: 8 F at 2.02–2.34 Å
   H: 1 O at 0.97 Å
   O: 0 to 2 H at 0.97 Å, 0 to 1 Li at 2.10 Å, 0 to 1 Mg at 2.10 Å
   F: 0 to 2 Li at 1.86–2.02 Å, 1 to 2 Zr at 2.02–2.34 Å, 0 to 1 Mg at 1.95 Å
2) P-1, 277.0 Å³ per formula unit, relative energy 3 meV/atom
   Li: 4 F at 1.88–2.07 Å, 1 O at 2.12 Å
   Mg: 4 F at 1.96–1.98 Å, 2 O at 2.06 Å
   Zr: 8 F at 2.03–2.27 Å
   H: 1 O at 0.97 Å
   O: 0 to 2 H at 0.97 Å, 0 to 1 Mg at 2.06 Å, 0 to 1 Li at 2.12 Å
   F: 0 to 2 Li at 1.88–2.07 Å, 1 to 2 Zr at 2.03–2.27 Å, 0 to 1 Mg at 1.96–1.98 Å


Polymorphs of ZrH (±1.3 kJ/mol)

a) P4_2/mmc, 25.7 Å³ per formula unit, energy above the lowest 0.0 kJ/mol; a = 3.236 Å, c = 4.906 Å
   Zr (0.500, 0.000, 0.500): 4 H at 2.03 Å
   H (0.000, 0.000, 0.250): 4 Zr at 2.03 Å

b) F-43m, 26.4 Å³ per formula unit, energy above the lowest 19.1 kJ/mol; a = 4.724 Å
   Zr (0.750, 0.750, 0.250): 4 H at 2.05 Å
   H (0.500, 0.000, 0.500): 4 Zr at 2.05 Å


Crystal structure (±5 kJ/mol per atom)

MgZr2H10S6O28
Space group P1 (No. 1), 47 atoms in the conventional cell
Cell: a = 5.142 Å, b = 9.392 Å, c = 11.591 Å, α = 80.96 °, β = 87.81 °, γ = 84.99 °
Mg ×1 at 0.3445 0.3439 0.2081; neighbours 5 O at 1.97–2.11 Å
Zr ×1 at 0.2371 0.1701 0.8321; neighbours 7 O at 2.05–2.17 Å
Zr ×1 at 0.8108 0.8243 0.1814; neighbours 7 O at 2.04–2.23 Å
H ×1 at 0.3873 0.3430 0.5193; neighbours 1 O at 1.01 Å
H ×1 at 0.4456 0.6524 0.5774; neighbours 1 O at 0.99 Å
H ×1 at 0.5482 0.1828 0.5127; neighbours 1 O at 1.04 Å
H ×1 at 0.3787 0.8287 0.5190; neighbours 1 O at 1.00 Å
H ×1 at 0.2271 0.2046 0.5112; neighbours 1 O at 0.97 Å
H ×1 at 0.5706 0.7902 0.6309; neighbours 1 O at 1.01 Å
H ×1 at 0.8752 0.5582 0.8471; neighbours 1 O at 0.97 Å
H ×1 at 0.0593 0.4848 0.0201; neighbours 1 O at 0.99 Å
H ×1 at 0.6851 0.6157 0.9362; neighbours 1 O at 0.96 Å
H ×1 at 0.3554 0.4647 0.9921; neighbours 1 O at 0.96 Å
S ×1 at 0.2050 0.4469 0.6947; neighbours 4 O at 1.42–1.51 Å
S ×1 at 0.7935 0.5266 0.2730; neighbours 4 O at 1.45–1.50 Å
S ×1 at 0.7814 0.0295 0.6779; neighbours 4 O at 1.44–1.51 Å
S ×1 at 0.2641 0.9882 0.3151; neighbours 4 O at 1.45–1.49 Å
S ×1 at 0.7306 0.1821 0.0343; neighbours 4 O at 1.45–1.48 Å
S ×1 at 0.3304 0.8228 0.9891; neighbours 4 O at 1.42–1.50 Å
O ×1 at 0.0747 0.3125 0.6817; neighbours 1 S at 1.51 Å, 1 Zr at 2.17 Å
O ×1 at 0.8171 0.6514 0.3369; neighbours 1 S at 1.50 Å, 1 Zr at 2.23 Å
O ×1 at 0.3918 0.4746 0.5958; neighbours 1 S at 1.47 Å
O ×1 at 0.5572 0.4539 0.3059; neighbours 1 S at 1.45 Å, 1 Mg at 2.05 Å
O ×1 at 0.0248 0.5690 0.7039; neighbours 1 S at 1.42 Å
O ×1 at 0.0223 0.4250 0.2887; neighbours 1 S at 1.45 Å, 1 Mg at 2.02 Å
O ×1 at 0.3473 0.3905 0.8064; neighbours 1 S at 1.51 Å, 1 Zr at 2.17 Å
O ×1 at 0.7711 0.6052 0.1505; neighbours 1 S at 1.50 Å, 1 Zr at 2.17 Å
O ×1 at 0.7837 0.0996 0.5560; neighbours 1 S at 1.46 Å
O ×1 at 0.3136 0.9787 0.4381; neighbours 1 S at 1.45 Å
O ×1 at 0.0282 0.0477 0.7316; neighbours 1 S at 1.47 Å, 1 Zr at 2.14 Å
O ×1 at 0.0217 0.9198 0.3008; neighbours 1 S at 1.48 Å, 1 Zr at 2.14 Å
O ×1 at 0.7406 0.8781 0.6935; neighbours 1 S at 1.44 Å
O ×1 at 0.2533 0.1364 0.2551; neighbours 1 S at 1.45 Å, 1 Mg at 2.03 Å
O ×1 at 0.5662 0.1088 0.7410; neighbours 1 S at 1.51 Å, 1 Zr at 2.05 Å
O ×1 at 0.4761 0.9003 0.2601; neighbours 1 S at 1.49 Å, 1 Zr at 2.04 Å
O ×1 at 0.9242 0.2282 0.9406; neighbours 1 S at 1.48 Å, 1 Zr at 2.09 Å
O ×1 at 0.1671 0.7855 0.0977; neighbours 1 S at 1.50 Å, 1 Zr at 2.07 Å
O ×1 at 0.2141 0.9619 0.9302; neighbours 1 S at 1.46 Å, 1 Zr at 2.11 Å
O ×1 at 0.8364 0.0435 0.0979; neighbours 1 S at 1.46 Å, 1 Zr at 2.15 Å
O ×1 at 0.6862 0.2865 0.1139; neighbours 1 S at 1.45 Å, 1 Mg at 2.11 Å
O ×1 at 0.3433 0.7130 0.9170; neighbours 1 S at 1.42 Å
O ×1 at 0.4862 0.1660 0.9780; neighbours 1 S at 1.47 Å, 1 Zr at 2.15 Å
O ×1 at 0.5931 0.8454 0.0280; neighbours 1 S at 1.48 Å, 1 Zr at 2.11 Å
O ×1 at 0.8138 0.5371 0.9275; neighbours 2 H at 0.96 Å
O ×1 at 0.2283 0.4440 0.0545; neighbours 2 H at 0.96–0.99 Å, 1 Mg at 1.97 Å
O ×1 at 0.3848 0.2515 0.4846; neighbours 3 H at 0.97–1.04 Å
O ×1 at 0.4278 0.7552 0.5884; neighbours 3 H at 0.99–1.01 Å
Volume 550.5 Å³ per formula unit, formation energy -7949 kJ/mol


Polymorphs of ZrH2P2O6 (±7 meV/atom)

A) P-3m1, 139.5 Å³ per formula unit, energy above the lowest 1 meV/atom
   Zr: 6 O at 2.06 Å
   P: 1 H at 1.39 Å, 3 O at 1.52 Å
   H: 1 P at 1.39 Å
   O: 1 P at 1.52 Å, 1 Zr at 2.06 Å
B) P-3, 138.8 Å³ per formula unit, energy above the lowest 0 meV/atom
   Zr: 6 O at 2.07 Å
   P: 1 H at 1.39 Å, 3 O at 1.52 Å
   H: 1 P at 1.39 Å
   O: 1 P at 1.52 Å, 1 Zr at 2.07 Å